## Relaxed crystal structures (computed, ±0.05 eV/atom)

Rb4B6Ge3O17
Space group Cc (No. 9), 120 atoms in the conventional cell
Cell: a = 11.767 Å, b = 6.927 Å, c = 20.104 Å, β = 103.87 °
Rb ×4 at 0.9842 0.6663 0.0784; neighbours 11 O at 2.91–3.73 Å
Rb ×4 at 0.1928 0.7437 0.8398; neighbours 10 O at 2.95–3.56 Å
Rb ×4 at 0.3938 0.7344 0.3941; neighbours 10 O at 2.91–3.63 Å
Rb ×4 at 0.1812 0.2431 0.1564; neighbours 10 O at 2.87–3.47 Å
Ge ×4 at 0.2987 0.6533 0.0375; neighbours 4 O at 1.72–1.76 Å
Ge ×4 at 0.3595 0.7282 0.1960; neighbours 4 O at 1.72–1.76 Å
Ge ×4 at 0.5120 0.7756 0.8655; neighbours 4 O at 1.75 Å
B ×4 at 0.5145 0.5658 0.7500; neighbours 4 O at 1.44–1.50 Å
B ×4 at 0.4550 0.9039 0.7352; neighbours 4 O at 1.44–1.52 Å
B ×4 at 0.6943 0.8157 0.9779; neighbours 4 O at 1.44–1.50 Å
B ×4 at 0.5060 0.7229 0.9986; neighbours 4 O at 1.44–1.51 Å
B ×4 at 0.1620 0.6943 0.2443; neighbours 3 O at 1.35–1.39 Å
B ×4 at 0.1548 0.9738 0.9925; neighbours 3 O at 1.35–1.39 Å
O ×4 at 0.4323 0.7522 0.9279; neighbours 1 B at 1.49 Å, 1 Ge at 1.75 Å, 3 Rb at 2.95–3.63 Å
O ×4 at 0.3751 0.0262 0.6858; neighbours 1 B at 1.46 Å, 1 Ge at 1.73 Å, 2 Rb at 2.90–3.07 Å
O ×4 at 0.2786 0.6418 0.2528; neighbours 1 B at 1.39 Å, 1 Ge at 1.76 Å, 3 Rb at 2.91–3.47 Å
O ×4 at 0.6525 0.8614 0.9034; neighbours 1 B at 1.49 Å, 1 Ge at 1.75 Å, 2 Rb at 2.97–3.03 Å
O ×4 at 0.4395 0.9437 0.8052; neighbours 1 B at 1.49 Å, 1 Ge at 1.75 Å, 3 Rb at 2.98–3.56 Å
O ×4 at 0.5146 0.5531 0.8247; neighbours 1 B at 1.50 Å, 1 Ge at 1.75 Å, 2 Rb at 2.96–2.98 Å
O ×4 at 0.9962 0.8732 0.7204; neighbours 1 B at 1.46 Å, 1 Ge at 1.72 Å, 2 Rb at 2.90–3.04 Å
O ×4 at 0.2671 0.6486 0.1186; neighbours 2 Ge at 1.76 Å, 2 Rb at 3.14–3.23 Å
O ×4 at 0.9313 0.7941 0.2143; neighbours 2 B at 1.44 Å, 2 Rb at 2.92–3.07 Å
O ×4 at 0.1053 0.3508 0.0147; neighbours 2 B at 1.44 Å, 2 Rb at 2.87–3.05 Å
O ×4 at 0.5481 0.5164 0.0035; neighbours 2 B at 1.36–1.51 Å, 3 Rb at 3.04–3.47 Å
O ×4 at 0.2330 0.1089 0.9838; neighbours 2 B at 1.35–1.50 Å, 2 Rb at 3.11–3.13 Å
O ×4 at 0.0812 0.5499 0.2356; neighbours 2 B at 1.36–1.52 Å, 3 Rb at 2.99–3.19 Å
O ×4 at 0.1358 0.1161 0.7461; neighbours 2 B at 1.35–1.49 Å, 3 Rb at 3.17–3.73 Å
O ×4 at 0.6798 0.2788 0.9867; neighbours 1 B at 1.39 Å, 1 Ge at 1.75 Å, 3 Rb at 3.00–3.43 Å
O ×4 at 0.3011 0.4245 0.0051; neighbours 1 B at 1.45 Å, 1 Ge at 1.72 Å, 2 Rb at 2.91 Å
O ×4 at 0.9354 0.2574 0.0484; neighbours 1 B at 1.46 Å, 1 Ge at 1.73 Å, 2 Rb at 2.92–3.18 Å
Volume 397.7 Å³ per formula unit, formation energy -2.473 eV/atom

---

Dy3Rh3Ga8
Space group Immm (No. 71), 28 atoms in the conventional cell
Cell: a = 4.147 Å, b = 9.700 Å, c = 12.212 Å
Dy ×2 at 0.5000 0.5000 0.0000; neighbours 12 Ga at 3.13–3.19 Å, 4 Rh at 3.41 Å, 4 Dy at 4.01–4.15 Å
Dy ×4 at 0.5000 0.5000 0.6716; neighbours 4 Rh at 2.95–3.00 Å, 12 Ga at 3.01–3.73 Å, 4 Dy at 4.01–4.19 Å
Ga ×8 at 0.5000 0.2165 0.8779; neighbours 3 Rh at 2.55–2.58 Å, 4 Ga at 2.61–2.98 Å, 4 Dy at 3.01–3.73 Å
Ga ×8 at 0.0000 0.6306 0.1697; neighbours 1 Rh at 2.52 Å, 4 Ga at 2.53–2.68 Å, 5 Dy at 3.11–3.58 Å
Rh ×2 at 0.5000 0.0000 0.0000; neighbours 4 Ga at 2.58 Å, 4 Dy at 2.95 Å, 4 Rh at 2.98 Å
Rh ×4 at 0.0000 0.7789 0.0000; neighbours 6 Ga at 2.52–2.55 Å, 2 Rh at 2.98 Å, 4 Dy at 3.00–3.41 Å
Volume 245.7 Å³ per formula unit, formation energy -0.808 eV/atom

---

Fe3V2Si3O12
Space group P-1 (No. 2), 80 atoms in the conventional cell
Cell: a = 10.111 Å, b = 10.114 Å, c = 10.116 Å, α = 109.50 °, β = 109.46 °, γ = 109.42 °
V ×1 at 0.5000 0.5000 0.5000; neighbours 6 O at 1.97–2.01 Å
V ×1 at 0.5000 0.0000 0.5000; neighbours 6 O at 1.97–2.00 Å
V ×1 at 0.0000 0.5000 0.5000; neighbours 6 O at 1.97–2.01 Å
V ×1 at 0.5000 0.5000 0.0000; neighbours 6 O at 1.98–2.01 Å
V ×1 at 0.0000 0.0000 0.5000; neighbours 6 O at 1.97–2.01 Å
V ×1 at 0.0000 0.5000 0.0000; neighbours 6 O at 1.97–2.00 Å
V ×1 at 0.5000 0.0000 0.0000; neighbours 6 O at 1.97–2.01 Å
V ×1 at 0.0000 0.0000 0.0000; neighbours 6 O at 1.97–2.01 Å
Fe ×2 at 0.8747 0.6256 0.2502; neighbours 8 O at 2.24–2.36 Å
Fe ×2 at 0.6264 0.2498 0.8734; neighbours 8 O at 2.24–2.39 Å
Fe ×2 at 0.8755 0.7518 0.6263; neighbours 8 O at 2.23–2.37 Å
Fe ×2 at 0.7511 0.6255 0.8758; neighbours 8 O at 2.23–2.38 Å
Fe ×2 at 0.2494 0.8734 0.6260; neighbours 8 O at 2.23–2.39 Å
Fe ×2 at 0.6238 0.8742 0.7482; neighbours 8 O at 2.24–2.38 Å
Si ×2 at 0.1244 0.8746 0.2488; neighbours 4 O at 1.63 Å
Si ×2 at 0.2515 0.6261 0.3754; neighbours 4 O at 1.63 Å
Si ×2 at 0.3739 0.2487 0.6247; neighbours 4 O at 1.63 Å
Si ×2 at 0.7503 0.8759 0.1244; neighbours 4 O at 1.63 Å
Si ×2 at 0.1245 0.7485 0.8741; neighbours 4 O at 1.63 Å
Si ×2 at 0.3749 0.6243 0.7492; neighbours 4 O at 1.63 Å
O ×2 at 0.6937 0.0892 0.7135; neighbours 1 Si at 1.63 Å, 1 V at 2.00 Å, 2 Fe at 2.24–2.33 Å
O ×2 at 0.1043 0.9792 0.6932; neighbours 1 Si at 1.63 Å, 1 V at 2.01 Å, 2 Fe at 2.23–2.34 Å
O ×2 at 0.7090 0.5167 0.6191; neighbours 1 Si at 1.63 Å, 1 V at 1.97 Å, 2 Fe at 2.28–2.37 Å
O ×2 at 0.6247 0.7141 0.5199; neighbours 1 Si at 1.63 Å, 1 V at 2.01 Å, 2 Fe at 2.24–2.34 Å
O ×2 at 0.8772 0.3967 0.0880; neighbours 1 Si at 1.63 Å, 1 V at 1.98 Å, 2 Fe at 2.24–2.36 Å
O ×2 at 0.0886 0.8789 0.3956; neighbours 1 Si at 1.63 Å, 1 V at 1.98 Å, 2 Fe at 2.25–2.39 Å
O ×2 at 0.9818 0.6916 0.1028; neighbours 1 Si at 1.63 Å, 1 V at 1.97 Å, 2 Fe at 2.26–2.35 Å
O ×2 at 0.4117 0.1033 0.6230; neighbours 1 Si at 1.63 Å, 1 V at 1.98 Å, 2 Fe at 2.24–2.38 Å
O ×2 at 0.3987 0.8089 0.5183; neighbours 1 Si at 1.64 Å, 1 V at 1.97 Å, 2 Fe at 2.27–2.34 Å
O ×2 at 0.9799 0.7859 0.8754; neighbours 1 Si at 1.63 Å, 1 V at 2.01 Å, 2 Fe at 2.23–2.34 Å
O ×2 at 0.1053 0.6244 0.4111; neighbours 1 Si at 1.63 Å, 1 V at 2.01 Å, 2 Fe at 2.23–2.36 Å
O ×2 at 0.5166 0.3957 0.8074; neighbours 1 Si at 1.63 Å, 1 V at 1.98 Å, 2 Fe at 2.26–2.38 Å
O ×2 at 0.7891 0.8785 0.9804; neighbours 1 Si at 1.64 Å, 1 V at 1.98 Å, 2 Fe at 2.25–2.36 Å
O ×2 at 0.7131 0.6940 0.0889; neighbours 1 Si at 1.63 Å, 1 V at 2.01 Å, 2 Fe at 2.24–2.35 Å
O ×2 at 0.0896 0.7089 0.6916; neighbours 1 Si at 1.63 Å, 1 V at 1.97 Å, 2 Fe at 2.28–2.34 Å
O ×2 at 0.6222 0.4121 0.1044; neighbours 1 Si at 1.63 Å, 1 V at 1.98 Å, 2 Fe at 2.25–2.39 Å
O ×2 at 0.7864 0.4111 0.8069; neighbours 1 Si at 1.63 Å, 1 V at 2.00 Å, 2 Fe at 2.23–2.33 Å
O ×2 at 0.8083 0.5196 0.3963; neighbours 1 Si at 1.64 Å, 1 V at 1.98 Å, 2 Fe at 2.24–2.37 Å
O ×2 at 0.8087 0.7903 0.4109; neighbours 1 Si at 1.63 Å, 1 V at 1.97 Å, 2 Fe at 2.26–2.35 Å
O ×2 at 0.8809 0.9828 0.7909; neighbours 1 Si at 1.63 Å, 1 V at 1.97 Å, 2 Fe at 2.28–2.34 Å
O ×2 at 0.4107 0.8062 0.7864; neighbours 1 Si at 1.63 Å, 1 V at 2.01 Å, 2 Fe at 2.24–2.34 Å
O ×2 at 0.3972 0.0891 0.8793; neighbours 1 Si at 1.64 Å, 1 V at 1.97 Å, 2 Fe at 2.26–2.38 Å
O ×2 at 0.6930 0.1043 0.9833; neighbours 1 Si at 1.63 Å, 1 V at 1.98 Å, 2 Fe at 2.26–2.38 Å
O ×2 at 0.5188 0.6211 0.7105; neighbours 1 Si at 1.63 Å, 1 V at 1.98 Å, 2 Fe at 2.26–2.36 Å
Volume 199.2 Å³ per formula unit, formation energy -2.482 eV/atom

---

LiTaF6
Space group Fm-3m (No. 225), 32 atoms in the conventional cell
Cell: a = 7.781 Å
Li ×4 at 0.0000 0.0000 0.0000; neighbours 6 F at 1.99 Å
Ta ×4 at 0.5000 0.5000 0.5000; neighbours 6 F at 1.90 Å
F ×24 at 0.7437 0.0000 0.0000; neighbours 1 Ta at 1.90 Å, 1 Li at 1.99 Å
Volume 117.8 Å³ per formula unit, formation energy -3.387 eV/atom
Same arrangement of atoms: CaSnF6, FeZrF6, MgSnO6, WTeO6

---

YH3C3O6
Space group R3m (No. 160), 39 atoms in the conventional cell
Cell: a = 10.314 Å, c = 3.933 Å
Y ×3 at 0.6667 0.3333 0.3305; neighbours 9 O at 2.35–2.48 Å
H ×9 at 0.8274 0.1726 0.8064; neighbours 1 C at 1.09 Å
C ×9 at 0.8462 0.6923 0.5424; neighbours 1 H at 1.09 Å, 2 O at 1.25–1.27 Å
O ×9 at 0.9162 0.8324 0.4930; neighbours 1 C at 1.27 Å, 2 Y at 2.46–2.48 Å
O ×9 at 0.7368 0.8684 0.9772; neighbours 1 C at 1.25 Å, 1 Y at 2.35 Å
Volume 120.8 Å³ per formula unit, formation energy -1.623 eV/atom
Same arrangement of atoms: TbH3C3O6, NdH3C3O6, TmH3C3O6, CeH3C3O6

---

Zr5SiSb3
Space group P6_3/mcm (No. 193), 18 atoms in the conventional cell
Cell: a = 8.563 Å, c = 5.804 Å
Zr ×6 at 0.2613 0.0000 0.2500; neighbours 2 Si at 2.67 Å, 5 Sb at 2.95–3.12 Å, 10 Zr at 3.52–3.88 Å
Zr ×4 at 0.3333 0.6667 0.0000; neighbours 8 Zr at 2.90–3.52 Å, 6 Sb at 3.01 Å
Si ×2 at 0.0000 0.0000 0.0000; neighbours 6 Zr at 2.67 Å
Sb ×6 at 0.6056 0.0000 0.2500; neighbours 9 Zr at 2.95–3.12 Å
Volume 184.3 Å³ per formula unit, formation energy -0.939 eV/atom
Same arrangement of atoms: La5ZnPb3, Mo5Ge3C, Nb5BGe3, La5BPb3

---

CoSc7I12
Space group R-3 (No. 148), 60 atoms in the conventional cell
Cell: a = 14.712 Å, c = 10.119 Å
Sc ×3 at 0.6667 0.3333 0.8333; neighbours 6 I at 2.87 Å
Sc ×18 at 0.8196 0.4433 0.4678; neighbours 5 I at 2.92–3.27 Å
Co ×3 at 0.3333 0.6667 0.6667
I ×18 at 0.3137 0.0797 0.0062; neighbours 3 Sc at 2.92–3.27 Å
I ×18 at 0.7945 0.2819 0.6703; neighbours 3 Sc at 2.87–3.02 Å
Volume 632.2 Å³ per formula unit, formation energy -1.251 eV/atom
Same arrangement of atoms: CoEr7I12, Er7IrI12, CoPr7I12, Tb7RhI12

---

HoAsO4
Space group P2_1/c (No. 14), 24 atoms in the conventional cell
Cell: a = 6.579 Å, b = 6.908 Å, c = 8.021 Å, β = 126.81 °
Ho ×4 at 0.1920 0.8538 0.2783; neighbours 9 O at 2.31–3.04 Å
As ×4 at 0.6891 0.8400 0.3012; neighbours 4 O at 1.68 Å
O ×4 at 0.6447 0.8976 0.4813; neighbours 1 As at 1.68 Å, 2 Ho at 2.31–2.41 Å
O ×4 at 0.6152 0.2890 0.3924; neighbours 1 As at 1.68 Å, 2 Ho at 2.35–2.40 Å
O ×4 at 0.8875 0.6498 0.3983; neighbours 1 As at 1.68 Å, 3 Ho at 2.36–3.04 Å
O ×4 at 0.1614 0.5066 0.2424; neighbours 1 As at 1.68 Å, 2 Ho at 2.41–2.47 Å
Volume 73.0 Å³ per formula unit, formation energy -2.698 eV/atom